## Crystal structures (computed, machine-learned potential, ±0.7 kcal/mol per atom)

MgFe8O8F8
Space group Pm (No. 6), 25 atoms in the conventional cell
Cell: a = 9.568 Å, b = 3.012 Å, c = 9.581 Å, β = 95.21 °
Mg ×1 at 0.7734 0.5000 0.2426
Fe ×1 at 0.0271 0.5000 0.9634
Fe ×1 at 0.5507 0.5000 0.9816
Fe ×1 at 0.2750 0.0000 0.7895
Fe ×1 at 0.7672 0.0000 0.7694
Fe ×1 at 0.4896 0.5000 0.5147
Fe ×1 at 0.9993 0.5000 0.5046
Fe ×1 at 0.2455 0.0000 0.2636
Fe ×1 at 0.5055 0.0000 0.2578
O ×1 at 0.4419 0.0000 0.9129
O ×1 at 0.9401 0.0000 0.8720
O ×1 at 0.1850 0.5000 0.8550
O ×1 at 0.6871 0.5000 0.8508
O ×1 at 0.3871 0.0000 0.4327
O ×1 at 0.6112 0.5000 0.3647
O ×1 at 0.3773 0.5000 0.1884
O ×1 at 0.6432 0.0000 0.1220
F ×1 at 0.3649 0.5000 0.6721
F ×1 at 0.8454 0.5000 0.6325
F ×1 at 0.1131 0.0000 0.6053
F ×1 at 0.6015 0.0000 0.6186
F ×1 at 0.8750 0.0000 0.3664
F ×1 at 0.1281 0.5000 0.3512
F ×1 at 0.9104 0.5000 0.1173
F ×1 at 0.1301 0.0000 0.0843
Volume 275.0 Å³ per formula unit, formation energy -1229 kcal/mol

MgFe2O2F2
Space group P1 (No. 1), 7 atoms in the conventional cell
Cell: a = 3.004 Å, b = 5.222 Å, c = 5.318 Å, α = 99.68 °, β = 90.35 °, γ = 103.48 °
Mg ×1 at 0.0585 0.4584 0.9616
Fe ×1 at 0.8162 0.0056 0.2202
Fe ×1 at 0.5896 0.5459 0.4480
O ×1 at 0.1721 0.7491 0.2896
O ×1 at 0.4799 0.2670 0.1219
F ×1 at 0.6454 0.6799 0.8357
F ×1 at 0.9883 0.2941 0.5953
Volume 79.9 Å³ per formula unit, formation energy -373 kcal/mol

MgFe6O6F6
Space group Pm (No. 6), 19 atoms in the conventional cell
Cell: a = 5.052 Å, b = 3.017 Å, c = 13.957 Å, β = 95.09 °
Mg ×1 at 0.3666 0.0000 0.6570
Fe ×1 at 0.9418 0.5000 0.0073
Fe ×1 at 0.1260 0.5000 0.3172
Fe ×1 at 0.8530 0.5000 0.6802
Fe ×1 at 0.5412 0.0000 0.1651
Fe ×1 at 0.7076 0.0000 0.4604
Fe ×1 at 0.4840 0.0000 0.8548
O ×1 at 0.6943 0.0000 0.5936
O ×1 at 0.7994 0.0000 0.9305
O ×1 at 0.6945 0.5000 0.0957
O ×1 at 0.5406 0.5000 0.7593
O ×1 at 0.8634 0.5000 0.4176
O ×1 at 0.3943 0.5000 0.2324
F ×1 at 0.8931 0.0000 0.2545
F ×1 at 0.1839 0.5000 0.5978
F ×1 at 0.2854 0.5000 0.9141
F ×1 at 0.1841 0.0000 0.0674
F ×1 at 0.3405 0.0000 0.4072
F ×1 at 0.0923 0.0000 0.7500
Volume 211.9 Å³ per formula unit, formation energy -940 kcal/mol

MgFe6O6F6
Space group Pm (No. 6), 19 atoms in the conventional cell
Cell: a = 4.890 Å, b = 3.007 Å, c = 14.115 Å, β = 93.48 °
Mg ×1 at 0.0031 0.5000 0.1653
Fe ×1 at 0.0809 0.0000 0.9793
Fe ×1 at 0.9656 0.0000 0.3524
Fe ×1 at 0.0288 0.0000 0.6644
Fe ×1 at 0.5047 0.5000 0.1683
Fe ×1 at 0.4263 0.5000 0.5057
Fe ×1 at 0.4852 0.5000 0.8229
O ×1 at 0.1712 0.5000 0.6044
O ×1 at 0.2503 0.5000 0.9307
O ×1 at 0.2460 0.0000 0.1103
O ×1 at 0.3135 0.0000 0.7661
O ×1 at 0.2703 0.0000 0.4440
O ×1 at 0.7666 0.0000 0.2184
F ×1 at 0.2256 0.5000 0.2803
F ×1 at 0.6712 0.0000 0.5757
F ×1 at 0.7382 0.0000 0.8893
F ×1 at 0.8131 0.5000 0.0425
F ×1 at 0.7439 0.5000 0.4122
F ×1 at 0.8092 0.5000 0.7344
Volume 207.2 Å³ per formula unit, formation energy -936 kcal/mol

MgFe4O4F4
Space group P-1 (No. 2), 13 atoms in the conventional cell
Cell: a = 5.292 Å, b = 5.661 Å, c = 5.749 Å, α = 62.22 °, β = 83.92 °, γ = 85.30 °
Mg ×1 at 0.5000 0.0000 0.0000
Fe ×2 at 0.4770 0.7126 0.7424
Fe ×2 at 0.9504 0.7321 0.1964
O ×2 at 0.6732 0.6327 0.0929
O ×2 at 0.8109 0.0984 0.0977
F ×2 at 0.6384 0.0846 0.6329
F ×2 at 0.8302 0.5983 0.5902
Volume 151.4 Å³ per formula unit, formation energy -648 kcal/mol

MgFe6O7F5
Space group P1 (No. 1), 19 atoms in the conventional cell
Cell: a = 4.944 Å, b = 4.996 Å, c = 8.787 Å, α = 87.69 °, β = 89.92 °, γ = 80.86 °
Mg ×1 at 0.4885 0.0038 0.3276
Fe ×1 at 0.9974 0.9664 0.0074
Fe ×1 at 0.9715 0.0536 0.3331
Fe ×1 at 0.0150 0.0117 0.6556
Fe ×1 at 0.6011 0.5411 0.1358
Fe ×1 at 0.4662 0.4531 0.8326
Fe ×1 at 0.4437 0.4469 0.5167
O ×1 at 0.2145 0.1743 0.4924
O ×1 at 0.7443 0.3070 0.9871
O ×1 at 0.6539 0.3380 0.3272
O ×1 at 0.7011 0.2963 0.6663
O ×1 at 0.3063 0.6749 0.0009
O ×1 at 0.2749 0.6783 0.6664
O ×1 at 0.7823 0.8391 0.1738
F ×1 at 0.2229 0.1470 0.1612
F ×1 at 0.2157 0.1679 0.8300
F ×1 at 0.2767 0.7160 0.3401
F ×1 at 0.8320 0.8356 0.8322
F ×1 at 0.7644 0.8488 0.4922
Volume 214.1 Å³ per formula unit, formation energy -890 kcal/mol

MgFe6O7F5
Space group P1 (No. 1), 19 atoms in the conventional cell
Cell: a = 5.652 Å, b = 5.865 Å, c = 7.492 Å, α = 106.66 °, β = 98.21 °, γ = 112.85 °
Mg ×1 at 0.3434 0.4999 0.3426
Fe ×1 at 0.3038 0.5591 0.8663
Fe ×1 at 0.6542 0.0296 0.6883
Fe ×1 at 0.3181 0.9738 0.3027
Fe ×1 at 0.6978 0.4114 0.1162
Fe ×1 at 0.9597 0.5430 0.5328
Fe ×1 at 0.0254 0.0110 0.9850
O ×1 at 0.3577 0.6699 0.6366
O ×1 at 0.0544 0.6345 0.3064
O ×1 at 0.7437 0.1441 0.9552
O ×1 at 0.2602 0.8334 0.0347
O ×1 at 0.6035 0.3377 0.3465
O ×1 at 0.9464 0.3403 0.6896
O ×1 at 0.3258 0.3623 0.0382
F ×1 at 0.0701 0.1423 0.2905
F ×1 at 0.3909 0.1369 0.5991
F ×1 at 0.5956 0.8603 0.3855
F ×1 at 0.9086 0.8398 0.6834
F ×1 at 0.7145 0.6635 0.9671
Volume 209.9 Å³ per formula unit, formation energy -918 kcal/mol

MgFe12O12F12
Space group P1 (No. 1), 37 atoms in the conventional cell
Cell: a = 3.064 Å, b = 9.457 Å, c = 14.127 Å, α = 91.24 °, β = 91.17 °, γ = 91.13 °
Mg ×1 at 0.8065 0.0034 0.1510
Fe ×1 at 0.1205 0.0158 0.9593
Fe ×1 at 0.0192 0.0184 0.6702
Fe ×1 at 0.9909 0.0043 0.3514
Fe ×1 at 0.5419 0.2465 0.8251
Fe ×1 at 0.5104 0.2473 0.5239
Fe ×1 at 0.4224 0.2835 0.1426
Fe ×1 at 0.0213 0.5036 0.6541
Fe ×1 at 0.9728 0.5143 0.9972
Fe ×1 at 0.9820 0.5056 0.3479
Fe ×1 at 0.5335 0.7435 0.8455
Fe ×1 at 0.5113 0.7247 0.5094
Fe ×1 at 0.4724 0.6866 0.1753
O ×1 at 0.5287 0.0994 0.7313
O ×1 at 0.3133 0.0788 0.0826
O ×1 at 0.0450 0.1762 0.8896
O ×1 at 0.0107 0.1517 0.5702
O ×1 at 0.9249 0.3583 0.0837
O ×1 at 0.5124 0.4102 0.6021
O ×1 at 0.4770 0.5955 0.0595
O ×1 at 0.4931 0.5895 0.4081
O ×1 at 0.0289 0.6568 0.8959
O ×1 at 0.0138 0.6600 0.5728
O ×1 at 0.9763 0.6278 0.2418
O ×1 at 0.6039 0.9132 0.9258
F ×1 at 0.4984 0.1068 0.4124
F ×1 at 0.9379 0.1458 0.2456
F ×1 at 0.0269 0.3597 0.7599
F ×1 at 0.9939 0.3404 0.4386
F ×1 at 0.5062 0.4152 0.9149
F ×1 at 0.4635 0.3910 0.2748
F ×1 at 0.5262 0.6025 0.7330
F ×1 at 0.0409 0.8476 0.7617
F ×1 at 0.9615 0.8175 0.1192
F ×1 at 0.0034 0.8431 0.4371
F ×1 at 0.5175 0.9040 0.5980
F ×1 at 0.4825 0.9117 0.2594
Volume 409.1 Å³ per formula unit, formation energy -1802 kcal/mol

---

## Crystal structures (±0.03 eV/atom)

### MgFe4O4F4
Space group P2/m (No. 10), 13 atoms in the conventional cell
Cell: a = 5.000 Å, b = 3.012 Å, c = 9.502 Å, β = 93.36 °
Mg ×1 at 0.0000 0.0000 0.5000
Fe ×1 at 0.5000 0.0000 0.5000
Fe ×1 at 0.5000 0.0000 0.0000
Fe ×2 at 0.9224 0.5000 0.7768
O ×2 at 0.2404 0.5000 0.4230
O ×2 at 0.2424 0.0000 0.1535
F ×2 at 0.2549 0.5000 0.9046
F ×2 at 0.1906 0.0000 0.6788
Volume 142.8 Å³ per formula unit, formation energy -2.163 eV/atom

### MgFe6O11F
Space group P1 (No. 1), 19 atoms in the conventional cell
Cell: a = 5.604 Å, b = 5.708 Å, c = 6.851 Å, α = 69.97 °, β = 75.13 °, γ = 82.01 °
Mg ×1 at 0.9967 0.4915 0.5120
Fe ×1 at 0.3194 0.3322 0.1622
Fe ×1 at 0.5829 0.7440 0.3304
Fe ×1 at 0.4183 0.2571 0.6729
Fe ×1 at 0.6306 0.6721 0.8537
Fe ×1 at 0.9946 0.0078 0.4939
Fe ×1 at 0.0410 0.9353 0.0036
O ×1 at 0.3557 0.0110 0.3468
O ×1 at 0.0871 0.1325 0.7023
O ×1 at 0.7313 0.7966 0.0354
O ×1 at 0.3757 0.4690 0.3845
O ×1 at 0.2606 0.1977 0.9709
O ×1 at 0.6189 0.5329 0.6291
O ×1 at 0.9206 0.8436 0.3106
O ×1 at 0.6450 0.9900 0.6543
O ×1 at 0.9940 0.3343 0.2978
O ×1 at 0.2863 0.6672 0.9908
O ×1 at 0.6426 0.3555 0.0315
F ×1 at 0.0274 0.6582 0.7008
Volume 198.6 Å³ per formula unit, formation energy -1.655 eV/atom

### MgFe6O6F6
Space group Pm (No. 6), 19 atoms in the conventional cell
Cell: a = 4.923 Å, b = 2.995 Å, c = 14.150 Å, β = 95.67 °
Mg ×1 at 0.0103 0.5000 0.1651
Fe ×1 at 0.0698 0.0000 0.9795
Fe ×1 at 0.9898 0.0000 0.3528
Fe ×1 at 0.9747 0.0000 0.6657
Fe ×1 at 0.5120 0.5000 0.1697
Fe ×1 at 0.4830 0.5000 0.5056
Fe ×1 at 0.4588 0.5000 0.8236
O ×1 at 0.2322 0.5000 0.9291
O ×1 at 0.2943 0.0000 0.7617
O ×1 at 0.2482 0.0000 0.1106
O ×1 at 0.2802 0.0000 0.4493
O ×1 at 0.6822 0.0000 0.5753
O ×1 at 0.7803 0.0000 0.2177
F ×1 at 0.2419 0.5000 0.2809
F ×1 at 0.1657 0.5000 0.6069
F ×1 at 0.7176 0.0000 0.8891
F ×1 at 0.7552 0.5000 0.4038
F ×1 at 0.8056 0.5000 0.7388
F ×1 at 0.8121 0.5000 0.0414
Volume 207.6 Å³ per formula unit, formation energy -2.111 eV/atom

### MgFe10O9F11
Space group P1 (No. 1), 31 atoms in the conventional cell
Cell: a = 4.767 Å, b = 4.798 Å, c = 15.191 Å, α = 90.61 °, β = 92.56 °, γ = 95.90 °
Mg ×1 at 0.0588 0.5482 0.2857
Fe ×1 at 0.0040 0.0054 0.9958
Fe ×1 at 0.9774 0.9993 0.8000
Fe ×1 at 0.9430 0.9871 0.6027
Fe ×1 at 0.9919 0.0335 0.4044
Fe ×1 at 0.0532 0.0520 0.1810
Fe ×1 at 0.4922 0.5039 0.8976
Fe ×1 at 0.4223 0.4820 0.5177
Fe ×1 at 0.4632 0.4945 0.7066
Fe ×1 at 0.5161 0.2737 0.3094
Fe ×1 at 0.5136 0.5107 0.0880
O ×1 at 0.8565 0.1712 0.2871
O ×1 at 0.2907 0.3147 0.9976
O ×1 at 0.2715 0.2990 0.8008
O ×1 at 0.2364 0.2887 0.6058
O ×1 at 0.2838 0.3642 0.4007
O ×1 at 0.3335 0.3787 0.2028
O ×1 at 0.7170 0.7022 0.9975
O ×1 at 0.6824 0.6991 0.8003
O ×1 at 0.6562 0.6856 0.6018
F ×1 at 0.7901 0.1923 0.8977
F ×1 at 0.7616 0.1827 0.7008
F ×1 at 0.7389 0.1739 0.5007
F ×1 at 0.7906 0.2042 0.0896
F ×1 at 0.7851 0.6555 0.3681
F ×1 at 0.8250 0.6804 0.1874
F ×1 at 0.1918 0.8143 0.8978
F ×1 at 0.1536 0.8060 0.5064
F ×1 at 0.1589 0.8030 0.7009
F ×1 at 0.2582 0.8339 0.0913
F ×1 at 0.2962 0.8880 0.3011
Volume 345.2 Å³ per formula unit, formation energy -2.103 eV/atom

### MgFe6O10F2
Space group P1 (No. 1), 19 atoms in the conventional cell
Cell: a = 5.563 Å, b = 5.737 Å, c = 7.396 Å, α = 109.68 °, β = 98.10 °, γ = 109.77 °
Mg ×1 at 0.6527 0.9743 0.1738
Fe ×1 at 0.6985 0.4533 0.1331
Fe ×1 at 0.2818 0.0233 0.3605
Fe ×1 at 0.6577 0.0191 0.6850
Fe ×1 at 0.3436 0.4639 0.8103
Fe ×1 at 0.0066 0.4922 0.4992
Fe ×1 at 0.0486 0.0103 0.9979
O ×1 at 0.0331 0.6830 0.3430
O ×1 at 0.3592 0.6733 0.6598
O ×1 at 0.2646 0.8562 0.0760
O ×1 at 0.7597 0.1572 0.9701
O ×1 at 0.4291 0.1838 0.6394
O ×1 at 0.0541 0.1759 0.2945
O ×1 at 0.9807 0.3239 0.6795
O ×1 at 0.6486 0.3206 0.3522
O ×1 at 0.3160 0.3224 0.9987
O ×1 at 0.6994 0.6753 0.9822
F ×1 at 0.9086 0.8279 0.7028
F ×1 at 0.5835 0.8434 0.3829
Volume 200.3 Å³ per formula unit, formation energy -1.769 eV/atom

### MgFe6O8F4
Space group P2/m (No. 10), 19 atoms in the conventional cell
Cell: a = 4.626 Å, b = 9.062 Å, c = 4.773 Å, β = 90.53 °
Mg ×1 at 0.0000 0.0000 0.5000
Fe ×2 at 0.0000 0.6821 0.0000
Fe ×1 at 0.0000 0.0000 0.0000
Fe ×2 at 0.5000 0.7995 0.5000
Fe ×1 at 0.5000 0.5000 0.5000
O ×4 at 0.1679 0.8464 0.7671
O ×4 at 0.6897 0.6602 0.7179
F ×2 at 0.1817 0.5000 0.7989
F ×2 at 0.6601 0.0000 0.7156
Volume 200.1 Å³ per formula unit, formation energy -1.948 eV/atom

### MgFe6O6F6
Space group P1 (No. 1), 19 atoms in the conventional cell
Cell: a = 5.642 Å, b = 5.820 Å, c = 7.562 Å, α = 108.87 °, β = 97.11 °, γ = 111.54 °
Mg ×1 at 0.9879 0.4921 0.0004
Fe ×1 at 0.3734 0.4617 0.8097
Fe ×1 at 0.6680 0.9564 0.6477
Fe ×1 at 0.3747 0.0481 0.3436
Fe ×1 at 0.6042 0.5603 0.2114
Fe ×1 at 0.0001 0.4766 0.5157
Fe ×1 at 0.0010 0.9978 0.0092
O ×1 at 0.3757 0.6594 0.6527
O ×1 at 0.5944 0.8563 0.3832
O ×1 at 0.6587 0.3638 0.3549
O ×1 at 0.9687 0.3204 0.7061
O ×1 at 0.2642 0.3484 0.0225
O ×1 at 0.7247 0.6491 0.9946
F ×1 at 0.0532 0.6828 0.2971
F ×1 at 0.0834 0.1968 0.3186
F ×1 at 0.7250 0.1376 0.9467
F ×1 at 0.4169 0.1574 0.6418
F ×1 at 0.2672 0.8341 0.0386
F ×1 at 0.9299 0.8093 0.6971
Volume 210.1 Å³ per formula unit, formation energy -2.157 eV/atom

### MgFe8O8F8
Space group P1 (No. 1), 25 atoms in the conventional cell
Cell: a = 4.953 Å, b = 5.058 Å, c = 11.558 Å, α = 90.85 °, β = 92.22 °, γ = 94.73 °
Mg ×1 at 0.0179 0.5121 0.1300
Fe ×1 at 0.9404 0.9567 0.9900
Fe ×1 at 0.0582 0.0743 0.7530
Fe ×1 at 0.9221 0.9686 0.5072
Fe ×1 at 0.0107 0.0478 0.2642
Fe ×1 at 0.4477 0.6099 0.8750
Fe ×1 at 0.5422 0.4358 0.3777
Fe ×1 at 0.5250 0.3632 0.1158
Fe ×1 at 0.5670 0.4423 0.6318
O ×1 at 0.8113 0.1832 0.6299
O ×1 at 0.7794 0.1626 0.3769
O ×1 at 0.8205 0.1492 0.1260
O ×1 at 0.3216 0.3632 0.7539
O ×1 at 0.2796 0.3489 0.2489
O ×1 at 0.7077 0.6333 0.0062
O ×1 at 0.6817 0.6592 0.5022
O ×1 at 0.2071 0.8729 0.8805
F ×1 at 0.7917 0.1712 0.8672
F ×1 at 0.2178 0.3790 0.9986
F ×1 at 0.3034 0.2909 0.5026
F ×1 at 0.7184 0.7092 0.7529
F ×1 at 0.7657 0.6379 0.2463
F ×1 at 0.1810 0.8508 0.6285
F ×1 at 0.1727 0.8417 0.3841
F ×1 at 0.2092 0.8499 0.1328
Volume 288.3 Å³ per formula unit, formation energy -2.080 eV/atom